# Relaxed crystal structures (calculated, ±0.15 kcal/mol per atom)

S
Space group C2/c (No. 15), 40 atoms in the conventional cell
Cell: a = 12.608 Å, b = 10.077 Å, c = 8.155 Å, β = 107.49 °
S ×8 at 0.3299 0.5838 0.1270; neighbours 2 S at 2.06–2.08 Å
S ×8 at 0.2913 0.3025 0.8106; neighbours 2 S at 2.06 Å
S ×8 at 0.5733 0.1902 0.5601; neighbours 2 S at 2.06–2.09 Å
S ×8 at 0.0767 0.5352 0.7312; neighbours 2 S at 2.05–2.09 Å
S ×8 at 0.0758 0.0693 0.7291; neighbours 2 S at 2.04–2.08 Å
Volume 24.7 Å³ per formula unit, formation energy 1 kcal/mol

S
Space group P2_12_12_1 (No. 19), 72 atoms in the conventional cell
Cell: a = 7.440 Å, b = 11.208 Å, c = 21.052 Å
S ×4 at 0.0336 0.6879 0.7616; neighbours 2 S at 2.06 Å
S ×4 at 0.6746 0.4622 0.7578; neighbours 2 S at 2.07 Å
S ×4 at 0.8935 0.5523 0.6104; neighbours 2 S at 2.07 Å
S ×4 at 0.4617 0.5741 0.7375; neighbours 2 S at 2.06 Å
S ×4 at 0.3212 0.7010 0.2611; neighbours 2 S at 2.07 Å
S ×4 at 0.0893 0.7909 0.1095; neighbours 2 S at 2.06 Å
S ×4 at 0.1575 0.4970 0.1574; neighbours 2 S at 2.06 Å
S ×4 at 0.5028 0.8023 0.4363; neighbours 2 S at 2.06 Å
S ×4 at 0.0413 0.4089 0.0818; neighbours 2 S at 2.06 Å
S ×4 at 0.3298 0.9241 0.5885; neighbours 2 S at 2.05 Å
S ×4 at 0.1664 0.3380 0.9153; neighbours 2 S at 2.06 Å
S ×4 at 0.3185 0.9923 0.9444; neighbours 2 S at 2.07 Å
S ×4 at 0.0225 0.6691 0.9174; neighbours 2 S at 2.06 Å
S ×4 at 0.1977 0.2688 0.5554; neighbours 2 S at 2.06 Å
S ×4 at 0.5069 0.0583 0.5638; neighbours 2 S at 2.07 Å
S ×4 at 0.4212 0.8508 0.6718; neighbours 2 S at 2.05 Å
S ×4 at 0.4209 0.5895 0.3309; neighbours 2 S at 2.06 Å
S ×4 at 0.1452 0.7579 0.8432; neighbours 2 S at 2.06 Å
Volume 24.4 Å³ per formula unit, formation energy 0 kcal/mol

S
Space group P1 (No. 1), 18 atoms in the conventional cell
Cell: a = 4.465 Å, b = 10.984 Å, c = 11.080 Å, α = 63.02 °, β = 88.01 °, γ = 85.66 °
S ×1 at 0.2116 0.4767 0.8173; neighbours 1 S at 1.92 Å
S ×1 at 0.5517 0.8834 0.8053; neighbours 2 S at 1.92 Å
S ×1 at 0.4576 0.3299 0.8078; neighbours 2 S at 1.92 Å
S ×1 at 0.5456 0.8543 0.3355; neighbours 2 S at 1.92 Å
S ×1 at 0.2721 0.8147 0.9539; neighbours 1 S at 1.93 Å
S ×1 at 0.7649 0.7469 0.7662; neighbours 1 S at 1.92 Å
S ×1 at 0.0214 0.6092 0.2908; neighbours 2 S at 1.99–2.21 Å
S ×1 at 0.3523 0.7244 0.4958; neighbours 1 S at 1.93 Å
S ×1 at 0.9001 0.0523 0.4472; neighbours 2 S at 2.04–2.08 Å
S ×1 at 0.8869 0.2874 0.1107; neighbours 2 S at 2.05 Å
S ×1 at 0.2563 0.1688 0.8411; neighbours 1 S at 1.92 Å
S ×1 at 0.9789 0.4629 0.5073; neighbours 2 S at 1.98–2.21 Å
S ×1 at 0.1183 0.1616 0.5254; neighbours 2 S at 2.08–2.12 Å
S ×1 at 0.1204 0.4337 0.1283; neighbours 2 S at 2.06–2.11 Å
S ×1 at 0.3108 0.9457 0.1731; neighbours 1 S at 1.92 Å
S ×1 at 0.6507 0.1948 0.2881; neighbours 2 S at 2.04 Å
S ×1 at 0.7696 0.3017 0.5286; neighbours 2 S at 1.98–2.12 Å
S ×1 at 0.7889 0.5516 0.1774; neighbours 2 S at 1.99–2.11 Å
Volume 26.8 Å³ per formula unit, formation energy 5 kcal/mol